# Crystal structure (computed, machine-learned potential, ±0.03 eV per atom)

### Pb9As4S15
Space group R3m (No. 160), 84 atoms in the conventional cell
Cell: a = 17.658 Å, c = 7.742 Å
As ×3 at 0.0000 0.0000 0.0552
As ×9 at 0.6227 0.8114 0.2181
Pb ×9 at 0.1597 0.5798 0.1748
Pb ×18 at 0.7754 0.7558 0.9988
S ×9 at 0.7027 0.8514 0.7699
S ×9 at 0.4630 0.7315 0.8628
S ×9 at 0.8360 0.4180 0.0519
S ×18 at 0.6993 0.7531 0.3412
Volume 696.9 Å³ per formula unit, formation energy -10.84 eV per formula unit

* * *

# Crystal structures (±0.03 eV/atom)

TlPbSbAs2S6
Space group P2_1/c (No. 14), 44 atoms in the conventional cell
Cell: a = 5.851 Å, b = 23.995 Å, c = 8.367 Å, β = 113.53 °
Tl ×4 at 0.2311 0.9360 0.0930; neighbours 7 S at 3.19–3.48 Å
Sb ×4 at 0.0584 0.5710 0.0383; neighbours 3 S at 2.46–2.51 Å
As ×4 at 0.6445 0.6537 0.1825; neighbours 3 S at 2.24–2.30 Å
As ×4 at 0.6461 0.8339 0.0936; neighbours 3 S at 2.24–2.33 Å
Pb ×4 at 0.1401 0.7458 0.0553; neighbours 7 S at 2.77–3.40 Å
S ×4 at 0.1146 0.4877 0.2311; neighbours 2 Sb at 2.50 Å, 2 Tl at 3.19–3.37 Å
S ×4 at 0.0578 0.6651 0.2860; neighbours 1 As at 2.24 Å, 2 Pb at 2.91–3.00 Å, 1 Tl at 3.38 Å
S ×4 at 0.0504 0.8355 0.2713; neighbours 1 As at 2.24 Å, 2 Pb at 2.95–2.99 Å, 1 Tl at 3.23 Å
S ×4 at 0.6279 0.7430 0.4346; neighbours 1 As at 2.25 Å, 3 Pb at 2.77–3.40 Å
S ×4 at 0.3824 0.4149 0.0133; neighbours 1 As at 2.28 Å, 1 Sb at 2.46 Å, 1 Tl at 3.21 Å
S ×4 at 0.6442 0.5957 0.4013; neighbours 2 As at 2.30–2.33 Å, 2 Tl at 3.25–3.48 Å
Volume 269.3 Å³ per formula unit, formation energy -0.317 eV/atom

---

Tl8Pb4Sb21As19S68
Space group P1 (No. 1), 120 atoms in the conventional cell
Cell: a = 8.497 Å, b = 16.134 Å, c = 21.281 Å, α = 83.41 °, β = 83.89 °, γ = 89.18 °
Tl: neighbours 7 to 9 S at 3.15–3.62 Å
Sb: neighbours 3 to 4 S at 2.37–2.92 Å
As: neighbours 3 S at 2.22–2.41 Å
Pb: neighbours 7 to 8 S at 2.75–3.53 Å
S: neighbours 0 to 2 As at 2.22–2.41 Å, 0 to 2 Sb at 2.37–2.92 Å, 0 to 1 Pb at 2.75–3.53 Å, 0 to 2 Tl at 3.15–3.62 Å
Volume 2881.5 Å³ per formula unit, formation energy -0.293 eV/atom

---

TlPbAs5S9
Space group Pbca (No. 61), 128 atoms in the conventional cell
Cell: a = 8.121 Å, b = 10.765 Å, c = 35.235 Å
Tl ×8 at 0.8666 0.6591 0.1235; neighbours 7 S at 3.08–3.42 Å
As ×8 at 0.5430 0.6176 0.0290; neighbours 3 S at 2.26–2.28 Å
As ×8 at 0.8740 0.8981 0.3149; neighbours 3 S at 2.22–2.34 Å
As ×8 at 0.7815 0.8628 0.4516; neighbours 3 S at 2.26–2.28 Å
As ×8 at 0.8670 0.5635 0.3839; neighbours 3 S at 2.25–2.31 Å
As ×8 at 0.7966 0.8896 0.1953; neighbours 3 S at 2.23–2.31 Å
Pb ×8 at 0.8940 0.6401 0.2528; neighbours 7 S at 2.74–3.43 Å
S ×8 at 0.6764 0.8699 0.3623; neighbours 2 As at 2.25–2.34 Å, 1 Tl at 3.42 Å
S ×8 at 0.6351 0.5898 0.1905; neighbours 1 As at 2.23 Å, 2 Pb at 2.85–3.09 Å, 1 Tl at 3.11 Å
S ×8 at 0.5467 0.8059 0.0575; neighbours 2 As at 2.26 Å
S ×8 at 0.6047 0.8838 0.1468; neighbours 2 As at 2.31 Å, 2 Tl at 3.08–3.32 Å
S ×8 at 0.9151 0.9922 0.0802; neighbours 2 As at 2.28–2.31 Å, 1 Tl at 3.28 Å
S ×8 at 0.8145 0.6122 0.0152; neighbours 2 As at 2.26–2.28 Å
S ×8 at 0.6341 0.6038 0.3106; neighbours 1 As at 2.22 Å, 2 Pb at 2.96–2.99 Å, 1 Tl at 3.23 Å
S ×8 at 0.6287 0.8872 0.2465; neighbours 1 As at 2.26 Å, 3 Pb at 2.74–3.43 Å
S ×8 at 0.6756 0.5630 0.4326; neighbours 2 As at 2.28–2.31 Å, 1 Tl at 3.36 Å
Volume 385.1 Å³ per formula unit, formation energy -0.258 eV/atom